# Crystal structures (calculated, machine-learned potential, ±0.05 eV per atom)

CoGe
Space group P1 (No. 1), 8 atoms in the conventional cell
Cell: a = 3.746 Å, b = 4.523 Å, c = 6.885 Å, α = 91.53 °, β = 99.56 °, γ = 112.48 °
Co ×1 at 0.7758 0.0287 0.8547; neighbours 6 Ge at 2.37–2.60 Å, 6 Co at 2.62–2.87 Å
Co ×1 at 0.2776 0.8889 0.1439; neighbours 6 Ge at 2.41–2.59 Å, 6 Co at 2.67–2.87 Å
Co ×1 at 0.7793 0.2564 0.4866; neighbours 6 Ge at 2.27–2.55 Å, 2 Co at 2.76–2.79 Å
Co ×1 at 0.5376 0.4705 0.0001; neighbours 6 Ge at 2.40–2.59 Å, 6 Co at 2.62–2.78 Å
Ge ×1 at 0.0031 0.2858 0.1815; neighbours 7 Co at 2.37–2.59 Å, 3 Ge at 2.70–2.87 Å
Ge ×1 at 0.0635 0.6374 0.8037; neighbours 7 Co at 2.42–2.60 Å, 3 Ge at 2.59–2.76 Å
Ge ×1 at 0.7590 0.7380 0.3606; neighbours 5 Co at 2.39–2.59 Å, 4 Ge at 2.70–2.87 Å
Ge ×1 at 0.3042 0.1942 0.6689; neighbours 5 Co at 2.27–2.42 Å, 4 Ge at 2.59–2.83 Å
Volume 26.4 Å³ per formula unit, formation energy 0.02 eV per formula unit

Hf4Co7Ge6
Space group Im-3m (No. 229), 34 atoms in the conventional cell
Cell: a = 7.808 Å
Hf ×8 at 0.7500 0.7500 0.2500; neighbours 8 Co at 2.76–3.38 Å, 6 Ge at 2.81 Å, 6 Hf at 3.90 Å
Co ×12 at 0.0000 0.5000 0.2500; neighbours 4 Ge at 2.42 Å, 4 Co at 2.76 Å, 4 Hf at 2.76 Å
Co ×2 at 0.5000 0.5000 0.5000; neighbours 6 Ge at 2.48 Å, 8 Hf at 3.38 Å
Ge ×12 at 0.0000 0.0000 0.6822; neighbours 5 Co at 2.42–2.48 Å, 4 Hf at 2.81 Å, 1 Ge at 2.84 Å
Volume 238.0 Å³ per formula unit, formation energy -11.18 eV per formula unit

HfCo6Ge6
Space group P6/mmm (No. 191), 13 atoms in the conventional cell
Cell: a = 5.034 Å, c = 7.721 Å
Hf ×1 at 0.0000 0.0000 0.0000; neighbours 8 Ge at 2.63–2.91 Å, 12 Co at 3.17 Å
Co ×6 at 0.5000 0.5000 0.7504; neighbours 6 Ge at 2.41–2.61 Å, 4 Co at 2.52 Å, 2 Hf at 3.17 Å
Ge ×2 at 0.6667 0.3333 0.0000; neighbours 6 Co at 2.41 Å, 3 Hf at 2.91 Å
Ge ×2 at 0.6667 0.3333 0.5000; neighbours 6 Co at 2.42 Å
Ge ×2 at 0.0000 0.0000 0.6596; neighbours 1 Ge at 2.46 Å, 6 Co at 2.61 Å, 1 Hf at 2.63 Å
Volume 169.4 Å³ per formula unit, formation energy -4.40 eV per formula unit

---

# Crystal structure (±0.05 eV/atom)

### Ho2CoGe4
Space group Amm2 (No. 38), 14 atoms in the conventional cell
Cell: a = 4.027 Å, b = 4.095 Å, c = 15.765 Å
Ho ×2 at 0.5000 0.5000 0.3954; neighbours 10 Ge at 2.94–3.13 Å, 1 Co at 3.24 Å, 6 Ho at 3.88–4.10 Å
Ho ×2 at 0.0000 0.0000 0.1061; neighbours 10 Ge at 3.03–3.30 Å, 4 Co at 3.16 Å, 6 Ho at 3.88–4.10 Å
Co ×2 at 0.5000 0.5000 0.1902; neighbours 5 Ge at 2.28–2.33 Å, 5 Ho at 3.16–3.24 Å
Ge ×2 at 0.5000 0.0000 0.2603; neighbours 2 Co at 2.33 Å, 4 Ge at 2.87 Å, 4 Ho at 2.95–3.16 Å
Ge ×2 at 0.0000 0.5000 0.2599; neighbours 2 Co at 2.29 Å, 4 Ge at 2.87 Å, 4 Ho at 2.94–3.17 Å
Ge ×2 at 0.5000 0.5000 0.0453; neighbours 1 Co at 2.28 Å, 2 Ge at 2.59 Å, 6 Ho at 3.03–3.13 Å
Ge ×2 at 0.0000 0.0000 0.4420; neighbours 2 Ge at 2.59 Å, 6 Ho at 2.96–3.30 Å
Volume 130.0 Å³ per formula unit, formation energy -0.712 eV/atom